## Relaxed crystal structure (computed, from a machine-learned potential, ±0.7 kcal/mol per atom)

### RbBi2Br7
Space group P-1 (No. 2), 20 atoms in the conventional cell
Cell: a = 7.426 Å, b = 9.438 Å, c = 10.371 Å, α = 76.18 °, β = 84.51 °, γ = 77.18 °
Rb ×2 at 0.3937 0.8535 0.3054
Bi ×2 at 0.8682 0.6490 0.6190
Bi ×2 at 0.3097 0.7107 0.9317
Br ×2 at 0.8915 0.8723 0.4158
Br ×2 at 0.9483 0.8078 0.7931
Br ×2 at 0.4962 0.7919 0.6512
Br ×2 at 0.7489 0.4853 0.4439
Br ×2 at 0.8893 0.3422 0.8357
Br ×2 at 0.2720 0.9919 0.9426
Br ×2 at 0.6278 0.6339 0.0681
Volume 343.8 Å³ per formula unit, formation energy -223 kcal/mol


## Relaxed crystal structures (±1.2 kcal/mol per atom)

BiTeBr
Space group P3m1 (No. 156), 3 atoms in the conventional cell
Cell: a = 4.253 Å, c = 6.446 Å
Bi ×1 at 0.6667 0.3333 0.0083
Te ×1 at 0.0000 0.0000 0.2785
Br ×1 at 0.3333 0.6667 0.7132
Volume 101.0 Å³ per formula unit, formation energy -30 kcal/mol

---

Bi10Zr3Br18
Space group P1 (No. 1), 62 atoms in the conventional cell
Cell: a = 11.103 Å, b = 14.207 Å, c = 14.240 Å, α = 119.13 °, β = 90.29 °, γ = 90.64 °
Zr: neighbours 6 Br at 2.51–2.75 Å
Bi: neighbours 0 to 5 Br at 2.89–3.59 Å
Br: neighbours 1 Zr at 2.51–2.75 Å, 0 to 4 Bi at 2.89–3.59 Å
Volume 980.9 Å³ per formula unit, formation energy -658 kcal/mol

---

CaBiCO4F
Space group Pcca (No. 54), 32 atoms in the conventional cell
Cell: a = 5.323 Å, b = 13.495 Å, c = 5.327 Å
Ca ×4 at 0.0000 0.1001 0.7500
Bi ×4 at 0.5000 0.4054 0.2500
C ×4 at 0.0000 0.2455 0.2500
O ×8 at 0.6487 0.7993 0.1018
O ×4 at 0.7500 0.5000 0.4970
O ×4 at 0.0000 0.3427 0.2500
F ×4 at 0.2500 0.0000 0.5112
Volume 95.7 Å³ per formula unit, formation energy -424 kcal/mol

---

CaBi2C2O2
Space group P-1 (No. 2), 7 atoms in the conventional cell
Cell: a = 3.618 Å, b = 4.353 Å, c = 9.117 Å, α = 80.71 °, β = 88.55 °, γ = 82.13 °
Ca ×1 at 0.0000 0.0000 0.0000
Bi ×2 at 0.5043 0.2003 0.6532
C ×2 at 0.4290 0.3800 0.0271
O ×2 at 0.5027 0.2767 0.4195
Volume 140.4 Å³ per formula unit, formation energy -54 kcal/mol

---

CaBi2C2O8
Space group C2/m (No. 12), 26 atoms in the conventional cell
Cell: a = 5.535 Å, b = 5.259 Å, c = 10.872 Å, β = 98.16 °
Ca ×2 at 0.0000 0.5000 0.5000
Bi ×4 at 0.7636 0.5000 0.1174
C ×4 at 0.3013 0.5000 0.3122
O ×4 at 0.0000 0.7489 0.0000
O ×8 at 0.2719 0.7100 0.3666
O ×4 at 0.6599 0.5000 0.8031
Volume 156.6 Å³ per formula unit, formation energy -544 kcal/mol

---

GaBiH54Si6C18N4Cl4
Space group P1 (No. 1), 88 atoms in the conventional cell
Cell: a = 9.236 Å, b = 9.571 Å, c = 11.903 Å, α = 71.76 °, β = 68.76 °, γ = 87.01 °
Ga: neighbours 4 Cl at 2.17–2.19 Å
Si: neighbours 1 N at 1.76–1.78 Å, 3 C at 1.86 Å
Bi: neighbours 4 N at 2.10–2.78 Å
H: neighbours 1 C at 1.09 Å
C: neighbours 3 H at 1.09 Å, 1 Si at 1.86 Å
N: neighbours 1 N at 1.45 Å, 1 to 2 Si at 1.76–1.78 Å, 1 Bi at 2.10–2.78 Å
Cl: neighbours 1 Ga at 2.17–2.19 Å
Volume 929.3 Å³ per formula unit, formation energy -546 kcal/mol

---

BiH14C4N8Cl5O2
Space group Pnma (No. 62), 136 atoms in the conventional cell
Cell: a = 7.331 Å, b = 19.931 Å, c = 10.946 Å
Bi ×4 at 0.5763 0.7500 0.4421
H ×8 at 0.0530 0.8983 0.2545
H ×8 at 0.9986 0.8381 0.3606
H ×8 at 0.0423 0.8483 0.5502
H ×8 at 0.2702 0.9978 0.7447
H ×8 at 0.2620 0.0059 0.5833
H ×8 at 0.1427 0.9044 0.8376
H ×8 at 0.0514 0.8416 0.7489
C ×8 at 0.1127 0.9238 0.4301
C ×8 at 0.1538 0.9214 0.6535
N ×8 at 0.0391 0.8855 0.3434
N ×8 at 0.1015 0.8945 0.5456
N ×8 at 0.2370 0.9796 0.6607
N ×8 at 0.1178 0.8860 0.7531
Cl ×8 at 0.5747 0.8849 0.4544
Cl ×4 at 0.7932 0.7500 0.2181
Cl ×4 at 0.3913 0.7500 0.6389
Cl ×4 at 0.9066 0.7500 0.5491
O ×8 at 0.1796 0.9797 0.4128
Volume 399.8 Å³ per formula unit, formation energy -420 kcal/mol

---

BiH27Si3C10Cl2
Space group P-1 (No. 2), 172 atoms in the conventional cell
Cell: a = 8.705 Å, b = 15.132 Å, c = 15.714 Å, α = 117.02 °, β = 101.50 °, γ = 91.31 °
Si: neighbours 4 C at 1.87–1.91 Å
Bi: neighbours 1 C at 2.28 Å, 2 Cl at 2.48–2.50 Å
H: neighbours 1 C at 1.09 Å
C: neighbours 1 to 3 Si at 1.87–1.91 Å, 0 to 1 Bi at 2.28 Å, 0 to 3 H at 1.09 Å
Cl: neighbours 1 Bi at 2.48–2.50 Å
Volume 447.9 Å³ per formula unit, formation energy -252 kcal/mol